Relaxed crystal structures (computed, ±0.05 eV/atom)

OsCo4
Space group R-3m (No. 166), 15 atoms in the conventional cell
Cell: a = 2.573 Å, c = 30.598 Å
Co ×6; neighbours 9 Co at 2.48–2.57 Å, 3 Os at 2.59 Å
Co ×6; neighbours 12 Co at 2.48–2.57 Å
Os ×3; neighbours 6 Os at 2.57 Å, 6 Co at 2.59 Å
Volume 58.5 Å³ per formula unit, formation energy 0.141 eV/atom

BaCaRu2
Space group R3m (No. 160), 12 atoms in the conventional cell
Cell: a = 4.109 Å, c = 24.927 Å
Ba ×3; neighbours 6 Ru at 3.21–3.56 Å, 6 Ba at 4.11 Å, 4 Ca at 4.47–4.52 Å
Ca ×3; neighbours 6 Ru at 2.99–3.30 Å, 6 Ca at 4.11 Å, 4 Ba at 4.47–4.52 Å
Ru ×3; neighbours 3 Ru at 2.42 Å, 3 Ba at 3.21 Å, 3 Ca at 3.30 Å
Ru ×3; neighbours 3 Ru at 2.42 Å, 3 Ca at 2.99 Å, 3 Ba at 3.56 Å
Volume 121.5 Å³ per formula unit, formation energy 0.306 eV/atom

HfGeTe
Space group P4/nmm (No. 129), 6 atoms in the conventional cell
Cell: a = 3.725 Å, c = 9.519 Å
Hf ×2; neighbours 4 Ge at 2.82 Å, 4 Te at 2.93 Å, 4 Hf at 3.73 Å
Ge ×2; neighbours 4 Ge at 2.63 Å, 4 Hf at 2.82 Å
Te ×2; neighbours 4 Hf at 2.93 Å
Volume 66.1 Å³ per formula unit, formation energy -0.815 eV/atom

Ba4Cu6NiDy2O15
Space group Amm2 (No. 38), 56 atoms in the conventional cell
Cell: a = 3.859 Å, b = 3.839 Å, c = 49.985 Å
Ba ×2; neighbours 10 O at 2.74–2.97 Å
Ba ×2; neighbours 10 O at 2.73–2.98 Å
Ba ×2; neighbours 10 O at 2.74–2.97 Å
Ba ×2; neighbours 10 O at 2.73–2.95 Å
Dy ×2; neighbours 8 O at 2.37–2.40 Å
Dy ×2; neighbours 8 O at 2.37–2.40 Å
Cu ×2; neighbours 4 O at 1.85–1.93 Å
Cu ×2; neighbours 4 O at 1.83–1.92 Å
Cu ×2; neighbours 4 O at 1.83–1.92 Å
Cu ×2; neighbours 5 O at 1.94–2.26 Å
Cu ×2; neighbours 5 O at 1.94–2.25 Å
Cu ×2; neighbours 5 O at 1.94–2.28 Å
Ni ×2; neighbours 5 O at 1.95–1.99 Å
O ×2; neighbours 2 Cu at 1.94 Å, 2 Dy at 2.38 Å, 2 Ba at 2.97 Å
O ×2; neighbours 2 Cu at 1.94 Å, 2 Dy at 2.38 Å, 2 Ba at 2.98 Å
O ×2; neighbours 2 Cu at 1.95 Å, 2 Dy at 2.37 Å, 2 Ba at 2.97 Å
O ×2; neighbours 2 Ni at 1.97 Å, 2 Dy at 2.37 Å, 2 Ba at 2.95 Å
O ×2; neighbours 2 Cu at 1.94 Å, 2 Dy at 2.40 Å, 2 Ba at 2.93 Å
O ×2; neighbours 2 Cu at 1.94 Å, 2 Dy at 2.39 Å, 2 Ba at 2.94 Å
O ×2; neighbours 2 Cu at 1.83–2.26 Å, 4 Ba at 2.74 Å
O ×2; neighbours 2 Cu at 1.83–2.25 Å, 4 Ba at 2.73 Å
O ×2; neighbours 2 Cu at 1.85–2.28 Å, 4 Ba at 2.74 Å
O ×2; neighbours 1 Cu at 1.90 Å, 1 Ni at 1.99 Å, 4 Ba at 2.73 Å
O ×2; neighbours 2 Cu at 1.94 Å, 2 Dy at 2.39 Å, 2 Ba at 2.96 Å
O ×2; neighbours 2 Ni at 1.95 Å, 2 Dy at 2.40 Å, 2 Ba at 2.94 Å
O ×2; neighbours 3 Cu at 1.87–1.92 Å, 2 Ba at 2.96 Å
O ×2; neighbours 3 Cu at 1.88–1.92 Å, 2 Ba at 2.95 Å
O ×2; neighbours 2 Cu at 1.93 Å, 4 Ba at 2.80–2.87 Å
Volume 370.3 Å³ per formula unit, formation energy -2.042 eV/atom

CsMoO3
Space group Pm-3m (No. 221), 5 atoms in the conventional cell
Cell: a = 4.033 Å
Cs ×1; neighbours 12 O at 2.85 Å
Mo ×1; neighbours 6 O at 2.02 Å
O ×3; neighbours 2 Mo at 2.02 Å, 4 Cs at 2.85 Å
Volume 65.6 Å³ per formula unit, formation energy -1.887 eV/atom

Nd2Rh3As3
Space group R-3m (No. 166), 24 atoms in the conventional cell
Cell: a = 4.133 Å, c = 30.842 Å
Nd ×6; neighbours 7 As at 2.92–3.64 Å, 7 Rh at 3.03–3.57 Å, 6 Nd at 4.13 Å
As ×6; neighbours 3 Rh at 2.58 Å, 4 Nd at 2.92–3.64 Å
As ×3; neighbours 6 Rh at 2.46 Å, 6 Nd at 3.44 Å
Rh ×6; neighbours 3 As at 2.46 Å, 3 Rh at 2.69 Å, 4 Nd at 3.03–3.10 Å
Rh ×3; neighbours 6 As at 2.58 Å, 6 Nd at 3.57 Å
Volume 152.1 Å³ per formula unit, formation energy -0.900 eV/atom